# Crystal structures (calculated, ±1.2 kcal/mol per atom)

### SrCaZn2
Space group Pmc2_1 (No. 26), 8 atoms in the conventional cell
Cell: a = 4.429 Å, b = 6.289 Å, c = 8.388 Å
Sr ×2; neighbours 7 Zn at 3.32–3.38 Å, 6 Ca at 4.01–4.04 Å, 4 Sr at 4.43–4.51 Å
Ca ×2; neighbours 7 Zn at 3.22–3.54 Å, 6 Sr at 4.01–4.04 Å
Zn ×2; neighbours 2 Zn at 2.63 Å, 3 Ca at 3.22–3.54 Å, 4 Sr at 3.32 Å
Zn ×2; neighbours 2 Zn at 2.63 Å, 4 Ca at 3.28 Å, 3 Sr at 3.33–3.38 Å
Volume 116.8 Å³ per formula unit, formation energy -16 kcal/mol

---

### CaTa2Tl
Space group F-43m (No. 216), 16 atoms in the conventional cell
Cell: a = 6.951 Å
Ca ×4; neighbours 10 Ta at 3.01–3.48 Å, 4 Tl at 3.01 Å
Ta ×4; neighbours 4 Tl at 3.01 Å, 4 Ta at 3.01 Å, 6 Ca at 3.48 Å
Ta ×4; neighbours 4 Ta at 3.01 Å, 4 Ca at 3.01 Å, 6 Tl at 3.48 Å
Tl ×4; neighbours 10 Ta at 3.01–3.48 Å, 4 Ca at 3.01 Å
Volume 84.0 Å³ per formula unit, formation energy 54 kcal/mol

---

### CaTb3
Space group Pm-3m (No. 221), 4 atoms in the conventional cell
Cell: a = 5.104 Å
Ca ×1; neighbours 12 Tb at 3.61 Å
Tb ×3; neighbours 8 Tb at 3.61 Å, 4 Ca at 3.61 Å
Volume 133.0 Å³ per formula unit, formation energy 15 kcal/mol